## Polymorphs of CoV5O23 (computed, machine-learned potential, ±7 meV/atom)

a) P-1, 380.5 Å³ per formula unit, relative energy 127 meV/atom; a = 8.290 Å, b = 9.968 Å, c = 10.444 Å, α = 110.2 °, β = 94.7 °, γ = 106.4 °
   V: 6 O at 1.57–2.46 Å
   Co: 3 O at 1.59–1.60 Å
   O: 0 to 6 V at 1.57–2.46 Å, 0 to 2 O at 1.22–1.33 Å, 0 to 1 Co at 1.59–1.60 Å

b) P1, 397.7 Å³ per formula unit, relative energy 0 meV/atom; a = 8.505 Å, b = 10.246 Å, c = 10.373 Å, α = 93.2 °, β = 104.5 °, γ = 112.7 °
   V: 6 O at 1.57–2.53 Å
   Co: 3 to 4 O at 1.59–1.98 Å
   O: 0 to 6 V at 1.57–2.53 Å, 0 to 1 Co at 1.59–1.98 Å, 0 to 1 O at 1.18–1.23 Å

* * *

## Polymorphs of Li2CoVO4

1) P-1, 70.3 Å³ per formula unit, relative energy 0 meV/atom; a = 5.088 Å, b = 5.820 Å, c = 7.721 Å, α = 77.6 °, β = 71.1 °, γ = 89.5 °
   Li: 6 O at 2.00–2.22 Å
   V: 6 O at 1.82–2.02 Å
   Co: 6 O at 2.03–2.12 Å
   O: 1 to 2 V at 1.82–2.02 Å, 3 Li at 2.00–2.22 Å, 1 to 2 Co at 2.03–2.12 Å

2) P1, 70.3 Å³ per formula unit, relative energy 3 meV/atom; a = 5.070 Å, b = 5.856 Å, c = 7.669 Å, α = 100.9 °, β = 109.0 °, γ = 90.2 °
   Li: 6 O at 2.01–2.29 Å
   V: 6 O at 1.83–2.07 Å
   Co: 6 O at 2.06–2.12 Å
   O: 1 to 2 V at 1.83–2.07 Å, 3 Li at 2.01–2.29 Å, 1 to 2 Co at 2.06–2.12 Å

3) Imma, 70.1 Å³ per formula unit, relative energy 2 meV/atom; a = 5.836 Å, b = 5.877 Å, c = 8.182 Å
   Li: 6 O at 2.02–2.23 Å
   V: 6 O at 1.86–2.00 Å
   Co: 6 O at 2.07 Å
   O: 1 to 2 V at 1.86–2.00 Å, 3 Li at 2.02–2.23 Å, 1 to 2 Co at 2.07 Å

* * *

## Crystal structures (±3 kJ/mol per atom)

Co2V2O7
Space group P2_1/c (No. 14), 44 atoms in the conventional cell
Cell: a = 6.570 Å, b = 8.346 Å, c = 9.437 Å, β = 100.23 °
V ×4; neighbours 4 O at 1.64–1.85 Å
V ×4; neighbours 4 O at 1.69–1.84 Å
Co ×4; neighbours 6 O at 2.04–2.08 Å
Co ×4; neighbours 6 O at 2.02–2.12 Å
O ×4; neighbours 2 V at 1.84 Å, 1 Co at 2.12 Å
O ×4; neighbours 1 V at 1.72 Å, 2 Co at 2.06 Å
O ×4; neighbours 1 V at 1.69 Å, 2 Co at 2.08–2.12 Å
O ×4; neighbours 1 V at 1.70 Å, 2 Co at 2.08 Å
O ×4; neighbours 1 V at 1.64 Å, 1 Co at 2.02 Å
O ×4; neighbours 1 V at 1.70 Å, 2 Co at 2.06–2.08 Å
O ×4; neighbours 1 V at 1.71 Å, 2 Co at 2.04 Å
Volume 127.3 Å³ per formula unit, formation energy -2137 kJ/mol

CoV2O7
Space group P2_1/c (No. 14), 80 atoms in the conventional cell
Cell: a = 6.453 Å, b = 15.018 Å, c = 10.789 Å, β = 103.10 °
V ×4; neighbours 4 O at 1.59–1.85 Å
V ×4; neighbours 5 O at 1.59–2.14 Å
V ×4; neighbours 5 O at 1.64–2.03 Å
V ×4; neighbours 4 O at 1.67–1.82 Å
Co ×4; neighbours 6 O at 1.79–1.93 Å
Co ×4; neighbours 6 O at 1.76–1.92 Å
O ×4; neighbours 1 V at 1.59 Å
O ×4; neighbours 1 Co at 1.76 Å, 1 V at 1.85 Å
O ×4; neighbours 1 V at 1.70 Å, 1 Co at 1.87 Å
O ×4; neighbours 1 V at 1.67 Å, 1 Co at 1.88 Å
O ×4; neighbours 1 V at 1.71 Å, 1 Co at 1.88 Å
O ×4; neighbours 1 V at 1.82 Å, 2 Co at 1.92 Å
O ×4; neighbours 1 V at 1.74 Å, 1 Co at 1.79 Å
O ×4; neighbours 1 V at 1.59 Å
O ×4; neighbours 2 V at 1.71–1.89 Å
O ×4; neighbours 2 V at 1.73–1.87 Å
O ×4; neighbours 2 Co at 1.85 Å, 1 V at 1.85 Å
O ×4; neighbours 2 V at 1.82–2.03 Å, 1 Co at 1.89 Å
O ×4; neighbours 1 V at 1.64 Å, 1 Co at 1.86 Å
O ×4; neighbours 2 V at 1.83–2.14 Å, 1 Co at 1.83 Å
Volume 127.3 Å³ per formula unit, formation energy -1693 kJ/mol

Co3V2O8
Space group Cmce (No. 64), 52 atoms in the conventional cell
Cell: a = 6.000 Å, b = 11.464 Å, c = 8.265 Å
V ×8; neighbours 4 O at 1.70–1.80 Å
Co ×8; neighbours 6 O at 2.02–2.13 Å
Co ×4; neighbours 6 O at 2.03–2.11 Å
O ×8; neighbours 1 V at 1.72 Å, 2 Co at 2.02 Å
O ×16; neighbours 1 V at 1.70 Å, 2 Co at 2.08–2.11 Å
O ×8; neighbours 1 V at 1.80 Å, 3 Co at 2.03–2.13 Å
Volume 142.1 Å³ per formula unit, formation energy -2408 kJ/mol

CoV5O12
Space group C2 (No. 5), 36 atoms in the conventional cell
Cell: a = 9.909 Å, b = 8.909 Å, c = 5.748 Å, β = 110.87 °
V ×4; neighbours 4 O at 1.65–1.77 Å
V ×4; neighbours 4 O at 1.68–1.77 Å
V ×2; neighbours 6 O at 1.96–2.06 Å
Co ×2; neighbours 6 O at 2.01–2.17 Å
O ×4; neighbours 2 V at 1.71–2.06 Å, 1 Co at 2.09 Å
O ×4; neighbours 1 V at 1.65 Å, 1 Co at 2.01 Å
O ×4; neighbours 2 V at 1.71–2.05 Å, 1 Co at 2.17 Å
O ×4; neighbours 2 V at 1.76 Å
O ×4; neighbours 2 V at 1.76 Å
O ×4; neighbours 2 V at 1.68–1.96 Å
Volume 237.1 Å³ per formula unit, formation energy -3891 kJ/mol

Co3VO8
Space group P6_3mc (No. 186), 24 atoms in the conventional cell
Cell: a = 5.583 Å, c = 8.643 Å
V ×2; neighbours 6 O at 1.76–2.04 Å
Co ×6; neighbours 6 O at 1.84–1.94 Å
O ×6; neighbours 1 V at 1.76 Å, 2 Co at 1.94 Å
O ×6; neighbours 2 Co at 1.84 Å, 1 V at 2.04 Å
O ×2; neighbours 3 Co at 1.85 Å
O ×2; neighbours 3 Co at 1.84 Å
Volume 116.7 Å³ per formula unit, formation energy -1566 kJ/mol
Same arrangement of atoms: MnTi3O8, Co3TeO8, Co3TiO8, Co3MnO8

CoVO3
Space group Cm (No. 8), 10 atoms in the conventional cell
Cell: a = 5.233 Å, b = 5.232 Å, c = 4.515 Å, β = 90.30 °
V ×2; neighbours 5 O at 1.63–1.96 Å
Co ×2; neighbours 4 O at 2.01 Å
O ×2; neighbours 1 V at 1.63 Å
O ×4; neighbours 2 V at 1.96 Å, 2 Co at 2.01 Å
Volume 61.8 Å³ per formula unit, formation energy -895 kJ/mol

CoV3O8
Space group Iba2 (No. 45), 96 atoms in the conventional cell
Cell: a = 9.835 Å, b = 14.255 Å, c = 8.396 Å
V ×8; neighbours 4 O at 1.69–1.78 Å
V ×8; neighbours 6 O at 1.63–2.19 Å
V ×8; neighbours 5 O at 1.63–2.07 Å
Co ×8; neighbours 6 O at 2.01–2.17 Å
O ×8; neighbours 1 V at 1.63 Å, 1 Co at 2.02 Å
O ×8; neighbours 2 V at 1.69–2.04 Å, 1 Co at 2.17 Å
O ×8; neighbours 2 V at 1.71–2.03 Å, 1 Co at 2.12 Å
O ×8; neighbours 2 V at 1.69–2.19 Å, 1 Co at 2.06 Å
O ×8; neighbours 2 V at 1.84–1.94 Å, 1 Co at 2.02 Å
O ×8; neighbours 3 V at 1.78–2.07 Å
O ×8; neighbours 2 V at 1.66–1.97 Å
O ×8; neighbours 1 V at 1.63 Å, 1 Co at 2.01 Å
Volume 147.1 Å³ per formula unit, formation energy -2585 kJ/mol

CoV2O4
Space group I4_1/a (No. 88), 28 atoms in the conventional cell
Cell: a = 5.932 Å, c = 8.377 Å
V ×8; neighbours 6 O at 2.00–2.03 Å
Co ×4; neighbours 4 O at 1.96 Å
O ×16; neighbours 1 Co at 1.96 Å, 3 V at 2.00–2.03 Å
Volume 73.7 Å³ per formula unit, formation energy -1506 kJ/mol
Same arrangement of atoms: ZnMn2O4, CdV2O4, MgMn2O4, MgNi2O4

* * *

## Crystal structure (±0.03 eV per atom)

Li4Co3V5O16
Space group P1 (No. 1), 28 atoms in the conventional cell
Cell: a = 5.785 Å, b = 5.804 Å, c = 9.472 Å, α = 89.16 °, β = 89.37 °, γ = 60.21 °
Li ×1 at 0.6794 0.6820 0.0955; neighbours 4 O at 1.93–1.96 Å
Li ×1 at 0.9931 0.9929 0.0080; neighbours 4 O at 1.81–2.01 Å
Li ×1 at 0.9899 0.0157 0.5138; neighbours 4 O at 1.81–2.03 Å
Li ×1 at 0.3305 0.3302 0.5983; neighbours 4 O at 1.91–1.96 Å
V ×1 at 0.1699 0.1931 0.2802; neighbours 6 O at 1.83–2.20 Å, 1 Co at 2.72 Å, 1 V at 2.87 Å
V ×1 at 0.6426 0.7126 0.5099; neighbours 6 O at 1.76–2.16 Å
V ×1 at 0.8160 0.3523 0.7662; neighbours 6 O at 1.82–2.27 Å, 2 Co at 2.70–2.73 Å
V ×1 at 0.3270 0.3168 0.9945; neighbours 6 O at 1.71–2.40 Å
V ×1 at 0.6514 0.2213 0.2745; neighbours 6 O at 1.69–2.33 Å, 1 Co at 2.73 Å, 1 V at 2.87 Å
Co ×1 at 0.3464 0.8077 0.7892; neighbours 6 O at 1.96–2.17 Å, 1 V at 2.70 Å
Co ×1 at 0.8328 0.8115 0.7893; neighbours 6 O at 1.96–2.18 Å, 1 V at 2.73 Å
Co ×1 at 0.1624 0.6652 0.2948; neighbours 6 O at 1.99–2.12 Å, 2 V at 2.72 Å
O ×1 at 0.3444 0.8315 0.4130; neighbours 2 V at 1.77–2.20 Å, 1 Li at 2.02 Å, 1 Co at 2.09 Å
O ×1 at 0.5209 0.9504 0.6458; neighbours 1 V at 1.77 Å, 1 Li at 1.96 Å, 2 Co at 2.08 Å
O ×1 at 0.6848 0.6192 0.8961; neighbours 1 V at 1.83 Å, 1 Li at 1.93 Å, 2 Co at 1.97 Å
O ×1 at 0.9909 0.0106 0.7047; neighbours 1 Li at 1.81 Å, 1 V at 1.82 Å, 2 Co at 1.96 Å
O ×1 at 0.0042 0.0178 0.1975; neighbours 1 Li at 1.81 Å, 2 V at 1.89–1.92 Å, 1 Co at 1.99 Å
O ×1 at 0.8188 0.8339 0.4110; neighbours 2 V at 1.76–2.33 Å, 1 Li at 2.03 Å, 1 Co at 2.04 Å
O ×1 at 0.5307 0.4979 0.6454; neighbours 2 V at 1.84–2.09 Å, 1 Li at 1.91 Å, 1 Co at 2.09 Å
O ×1 at 0.9593 0.5001 0.6445; neighbours 2 V at 1.85–2.06 Å, 1 Li at 1.91 Å, 1 Co at 2.10 Å
O ×1 at 0.1747 0.6401 0.9219; neighbours 1 V at 1.76 Å, 1 Li at 1.96 Å, 2 Co at 2.10–2.13 Å
O ×1 at 0.8330 0.3396 0.3990; neighbours 3 V at 1.93–2.16 Å, 1 Li at 1.95 Å
O ×1 at 0.0469 0.4725 0.1540; neighbours 2 V at 1.84–2.06 Å, 1 Li at 1.93 Å, 1 Co at 2.07 Å
O ×1 at 0.5064 0.4873 0.1649; neighbours 2 V at 1.69–2.40 Å, 1 Li at 1.95 Å, 1 Co at 2.12 Å
O ×1 at 0.3440 0.3055 0.3968; neighbours 2 V at 1.83–1.96 Å, 1 Li at 1.91 Å, 1 Co at 2.04 Å
O ×1 at 0.1747 0.1695 0.9106; neighbours 2 V at 1.71–2.27 Å, 1 Li at 2.01 Å, 1 Co at 2.17 Å
O ×1 at 0.4823 0.0520 0.1578; neighbours 3 V at 1.95–2.04 Å, 1 Li at 1.96 Å
O ×1 at 0.6423 0.1707 0.9151; neighbours 2 V at 1.75–2.26 Å, 1 Li at 1.97 Å, 1 Co at 2.18 Å
Volume 276.0 Å³ per formula unit, formation energy -60.86 eV per formula unit